## Solid-state reactions, energies at 0 K (computed, from a machine-learned potential)

2 RbF + BaO ⟶ Rb2O + BaF2   1.35 ± 0.1 eV
3 CaCl2 + Sc2O3 ⟶ 3 CaO + 2 ScCl3   5.36 ± 0.2 eV
6 KBr + Lu2S3 ⟶ 3 K2S + 2 LuBr3   8.55 ± 0.4 eV

* * *

2 RbF + LaF3 ⟶ Rb2LaF5   -0.12 ± 0.06 eV
LiF + TaF5 ⟶ LiTaF6   -0.78 ± 0.06 eV
Rb2S + 3 CoS ⟶ Rb2Co3S4   -1.00 ± 0.2 eV
3 ThF4 + RbF ⟶ RbTh3F13   -1.30 ± 0.12 eV

* * *

## Mixtures of solids and their lowest-energy products at 0 K

RbF + Cs: no products of lower energy found
Y2Te3 + Bi: no products of lower energy found
ZrSe2 + Ag2Se: no products of lower energy found
Ag2Te + PtTe2: no products of lower energy found
BaBr2 + Os: no products of lower energy found
SnF4 + Xe: no products of lower energy found

* * *

## Isostructural Rb3MF6, M = Ce, Pr, Nd, Eu, Gd, Dy, Er, Tm and Lu, Fm-3m (No. 225) (±3 kJ/mol per atom)

Rb3CeF6: a 9.766 Å; volume per formula unit 232.9 Å³; formation energy from the elements −3287 kJ/mol. Rb3PrF6: a 9.731 Å; volume per formula unit 230.4 Å³; formation energy from the elements −3281 kJ/mol. Rb3NdF6: a 9.696 Å; volume per formula unit 227.9 Å³; formation energy from the elements −3292 kJ/mol. Rb3EuF6: a 9.620 Å; volume per formula unit 222.6 Å³; formation energy from the elements −3223 kJ/mol. Rb3GdF6: a 9.598 Å; volume per formula unit 221.1 Å³; formation energy from the elements −3320 kJ/mol. Rb3DyF6: a 9.541 Å; volume per formula unit 217.1 Å³; formation energy from the elements −3354 kJ/mol. Rb3ErF6: a 9.489 Å; volume per formula unit 213.6 Å³; formation energy from the elements −3375 kJ/mol. Rb3TmF6: a 9.464 Å; volume per formula unit 211.9 Å³; formation energy from the elements −3380 kJ/mol. Rb3LuF6: a 9.429 Å; volume per formula unit 209.6 Å³; formation energy from the elements −3379 kJ/mol.

* * *

## Solid-state reactions, energies at 0 K

2 RbF + MgTe = Rb2Te + MgF2   -34 ± 4 kcal/mol
3 CsI + ScBr3 = 3 CsBr + ScI3   13 ± 1.7 kcal/mol

* * *

## Relaxed crystal structures

RbF3
Space group P1 (No. 1), 4 atoms in the conventional cell
Cell: a = 4.192 Å, b = 4.476 Å, c = 4.614 Å, α = 114.25 °, β = 102.13 °, γ = 102.41 °
Rb ×1 at 0.0025 0.9737 0.9531; neighbours 11 F at 2.80–3.40 Å
F ×1 at 0.3686 0.4685 0.8044; neighbours 4 Rb at 2.82–3.40 Å
F ×1 at 0.6830 0.5153 0.2022; neighbours 4 Rb at 2.95–3.01 Å
F ×1 at 0.4459 0.0426 0.5403; neighbours 3 Rb at 2.80–2.98 Å
Volume 72.6 Å³ per formula unit, formation energy -473 kJ/mol

RbF
Space group Pm-3m (No. 221), 2 atoms in the conventional cell
Cell: a = 3.347 Å
Rb ×1 at 0.5000 0.5000 0.5000; neighbours 8 F at 2.90 Å
F ×1 at 0.0000 0.0000 0.0000; neighbours 8 Rb at 2.90 Å
Volume 37.5 Å³ per formula unit, formation energy -546 kJ/mol

Rb2ReF6
Space group P-3m1 (No. 164), 9 atoms in the conventional cell
Cell: a = 5.979 Å, c = 4.682 Å
Rb ×2 at 0.3333 0.6667 0.7962; neighbours 12 F at 2.88–3.04 Å
Re ×1 at 0.0000 0.0000 0.5000; neighbours 6 F at 1.95 Å
F ×6 at 0.8411 0.1589 0.7255; neighbours 1 Re at 1.95 Å, 4 Rb at 2.88–3.04 Å
Volume 144.9 Å³ per formula unit, formation energy -2335 kJ/mol

Rb2RhF6
Space group C2/m (No. 12), 18 atoms in the conventional cell
Cell: a = 10.257 Å, b = 5.806 Å, c = 4.717 Å, β = 90.05 °
Rb ×4 at 0.8307 0.5000 0.7092; neighbours 12 F at 2.90–3.04 Å
Rh ×2 at 0.5000 0.5000 0.0000; neighbours 6 F at 1.89–1.93 Å
F ×4 at 0.8406 0.0000 0.7814; neighbours 1 Rh at 1.93 Å, 4 Rb at 2.90–2.98 Å
F ×8 at 0.5751 0.2652 0.7750; neighbours 1 Rh at 1.89 Å, 4 Rb at 2.92–3.04 Å
Volume 140.4 Å³ per formula unit, formation energy -2025 kJ/mol

Rb2TlRhF6
Space group Fm-3m (No. 225), 40 atoms in the conventional cell
Cell: a = 9.038 Å
Rb ×8 at 0.2500 0.2500 0.2500; neighbours 12 F at 3.21 Å
Tl ×4 at 0.5000 0.0000 0.0000; neighbours 6 F at 2.55 Å
Rh ×4 at 0.0000 0.0000 0.0000; neighbours 6 F at 1.97 Å
F ×24 at 0.0000 0.0000 0.2177; neighbours 1 Rh at 1.97 Å, 1 Tl at 2.55 Å, 4 Rb at 3.21 Å
Volume 184.6 Å³ per formula unit, formation energy -2196 kJ/mol

Rb3RuF6
Space group I4/mmm (No. 139), 20 atoms in the conventional cell
Cell: a = 6.408 Å, c = 9.187 Å
Rb ×4 at 0.0000 0.5000 0.2500; neighbours 12 F at 3.22–3.24 Å
Rb ×2 at 0.0000 0.0000 0.5000; neighbours 6 F at 2.57 Å
Ru ×2 at 0.0000 0.0000 0.0000; neighbours 6 F at 1.96–2.02 Å
F ×8 at 0.7168 0.2832 0.5000; neighbours 1 Ru at 1.96 Å, 5 Rb at 2.57–3.24 Å
F ×4 at 0.0000 0.0000 0.2198; neighbours 1 Ru at 2.02 Å, 5 Rb at 2.57–3.22 Å
Volume 188.6 Å³ per formula unit, formation energy -2437 kJ/mol

Rb3RuF6
Space group R-3m (No. 166), 30 atoms in the conventional cell
Cell: a = 10.830 Å, c = 8.832 Å
Rb ×9 at 0.5000 0.0000 0.5000; neighbours 6 F at 2.74–2.92 Å
Ru ×3 at 0.6667 0.3333 0.3333; neighbours 6 F at 2.00 Å
F ×18 at 0.4863 0.2432 0.4542; neighbours 1 Ru at 2.00 Å, 3 Rb at 2.74–2.92 Å
Volume 299.0 Å³ per formula unit, formation energy -2372 kJ/mol

Rb3RuF12
Space group P1 (No. 1), 16 atoms in the conventional cell
Cell: a = 4.972 Å, b = 8.179 Å, c = 8.296 Å, α = 60.54 °, β = 84.55 °, γ = 80.50 °
Rb ×1 at 0.8728 0.5271 0.9570; neighbours 11 F at 2.77–3.23 Å
Rb ×1 at 0.2345 0.9582 0.4966; neighbours 9 F at 2.71–3.15 Å
Rb ×1 at 0.6496 0.4176 0.5662; neighbours 9 F at 2.71–3.27 Å
Ru ×1 at 0.8485 0.9555 0.0494; neighbours 6 F at 1.85–1.87 Å
F ×1 at 0.8894 0.2872 0.3366; neighbours 3 Rb at 2.71–2.77 Å
F ×1 at 0.3838 0.5829 0.7736; neighbours 4 Rb at 2.79–2.84 Å
F ×1 at 0.6930 0.0995 0.5266; neighbours 3 Rb at 2.75–2.80 Å
F ×1 at 0.6503 0.0266 0.2108; neighbours 1 Ru at 1.85 Å, 1 Rb at 2.89 Å
F ×1 at 0.3946 0.3478 0.1789; neighbours 3 Rb at 2.98–3.15 Å
F ×1 at 0.0456 0.8798 0.8891; neighbours 1 Ru at 1.86 Å, 2 Rb at 2.92–3.08 Å
F ×1 at 0.7427 0.7146 0.1830; neighbours 1 Ru at 1.86 Å, 2 Rb at 2.93–2.95 Å
F ×1 at 0.1223 0.5838 0.6187; neighbours 4 Rb at 2.81–3.07 Å
F ×1 at 0.9530 0.1969 0.9139; neighbours 1 Ru at 1.87 Å, 2 Rb at 2.85–2.94 Å
F ×1 at 0.3217 0.5097 0.2004; neighbours 3 Rb at 3.09–3.27 Å
F ×1 at 0.1479 0.8710 0.2007; neighbours 1 Ru at 1.85 Å, 1 Rb at 2.96 Å
F ×1 at 0.5503 0.0415 0.8983; neighbours 1 Ru at 1.85 Å, 1 Rb at 3.03 Å
Volume 289.7 Å³ per formula unit, formation energy -2673 kJ/mol

* * *

## Mixtures of solids and their lowest-energy products at 0 K

RbF + BF3 = RbBF4
Formation energies (kJ/mol): RbF -558; BF3 -1169; RbBF4 -1902.
ΔE = 1×(-1902) − 1×(-558) − 1×(-1169) = -175 ± 4 kJ/mol

SiCl4 + 4 Cs = Si + 4 CsCl
Formation energies (kJ/mol): SiCl4 -714; Cs 0; Si 0; CsCl -444.
ΔE = 1×(0) + 4×(-444) − 1×(-714) − 4×(0) = -1062 ± 17 kJ/mol

LiF + Ag: no products of lower energy found

Bi2Se3 + 3 Eu = 2 Bi + 3 EuSe
Formation energies (kJ/mol): Bi2Se3 -147.5; Eu 0.0; Bi 0.0; EuSe -456.5.
ΔE = 2×(0.0) + 3×(-456.5) − 1×(-147.5) − 3×(0.0) ≈ -1222 ± 30 kJ/mol

* * *

## Median bond lengths in relaxed crystals

bond: Rb–F, Rb–F, Rb–F, Rb–F, Rb–F, Rb–F, Rb–F, Rb–F
neighbours: 2, 6, 7, 8, 9, 10, 11, 12
average length, median (Å): 2.56, 2.60, 2.83, 2.88, 2.89, 2.95, 3.03, 3.11
average length, middle 80% (Å): 2.54–2.58, 2.55–2.74, 2.81–3.01, 2.81–3.02, 2.84–2.97, 2.85–3.11, 2.91–3.07, 2.94–3.36
crystals: 12, 93, 4, 13, 16, 22, 5, 307
example: Rb3SmF6, Rb3GdF6, Rb3TaF6, RbLu3F10, Rb2MnF4, RbCdHfF7, RbPd2F5, Rb2LiNiF6

* * *

## Isostructural Rb2GMnF6, G = Li, Na and K, I4/mmm (No. 139) (±0.03 eV/atom)

| compound | a (Å) | c (Å) | volume per formula unit (Å³) | G–F distance (Å) | energy of formation (eV/atom) |
| --- | --- | --- | --- | --- | --- |
| Rb2LiMnF6 | 5.797 | 8.111 | 136.3 | 1.95 | -3.020 |
| Rb2NaMnF6 | 5.849 | 8.631 | 147.6 | 2.24 | -3.014 |
| Rb2KMnF6 | 6.125 | 9.088 | 170.5 | 2.47 | -2.981 |

* * *

## RbFeF4 polymorphs (±0.9 kcal/mol)

a) Pmmn, 90.0 Å³ per formula unit, relative energy 0.7 kcal/mol
   Rb: 12 F at 2.76–3.31 Å
   Rb: 12 F at 3.02–3.29 Å
   Fe: 6 F at 1.86–1.96 Å
   F: 2 Fe at 1.96 Å, 2 Rb at 3.07–3.19 Å
   F: 2 Fe at 1.96 Å, 2 Rb at 2.98–3.29 Å
   F: 1 Fe at 1.86 Å, 4 Rb at 2.76–3.31 Å

b) P4/mbm, 90.4 Å³ per formula unit, relative energy 1.3 kcal/mol
   Rb: 12 F at 2.97–3.49 Å
   Fe: 6 F at 1.88–1.94 Å
   F: 1 Fe at 1.88 Å, 4 Rb at 2.97 Å
   F: 2 Fe at 1.94 Å, 2 Rb at 3.49 Å

c) P4/mmm, 95.0 Å³ per formula unit, relative energy 3.2 kcal/mol
   Rb: 8 F at 3.03 Å
   Fe: 6 F at 1.88–1.93 Å
   F: 1 Fe at 1.88 Å, 4 Rb at 3.03 Å
   F: 2 Fe at 1.93 Å

d) Pbcm, 89.4 Å³ per formula unit, relative energy 0.0 kcal/mol
   Rb: 10 F at 2.76–3.48 Å
   Fe: 6 F at 1.85–1.98 Å
   F: 1 Fe at 1.85 Å, 3 Rb at 2.76–2.89 Å
   F: 2 Fe at 1.98 Å, 2 Rb at 3.12 Å
   F: 2 Fe at 1.97 Å, 2 Rb at 3.07–3.48 Å